# LaRPS2O12 in Cc (No. 9): R = Ti, Zr and Hf (calculated, machine-learned potential, ±0.03 eV/atom)

| compound | a (Å) | b (Å) | c (Å) | β (°) | volume per formula unit (Å³) | R–O distance (Å) | formation energy (eV/atom) |
| --- | --- | --- | --- | --- | --- | --- | --- |
| LaTiPS2O12 | 15.194 | 8.781 | 22.566 | 90.6 | 250.9 | 1.81 | −2.427 |
| LaZrPS2O12 | 15.945 | 9.198 | 22.959 | 90.2 | 280.6 | 1.97 | −2.551 |
| LaHfPS2O12 | 15.858 | 9.163 | 22.975 | 90.1 | 278.2 | 1.97 | −2.566 |

# Crystal structures of La4Mn3Sb8 (±7 meV/atom)

A) P-4m2, 408.9 Å³ per formula unit, energy above the lowest 22 meV/atom
   La: 8 Sb at 3.27–3.37 Å, 2 to 4 Mn at 3.53–3.69 Å, 4 La at 4.34 Å
   Mn: 4 Sb at 2.73–2.79 Å, 0 to 4 Mn at 3.07 Å, 4 La at 3.53–3.69 Å
   Sb: 0 to 4 Sb at 3.07 Å, 4 La at 3.27–3.37 Å, 0 to 4 Mn at 2.73–2.79 Å

B) I-42m, 410.9 Å³ per formula unit, energy above the lowest 0 meV/atom
   La: 8 Sb at 3.31 Å, 3 Mn at 3.63 Å, 4 La at 4.31–4.38 Å
   Mn: 4 Sb at 2.75 Å, 2 to 4 Mn at 3.08 Å, 4 La at 3.63 Å
   Sb: 0 to 4 Sb at 3.08 Å, 4 La at 3.31 Å, 0 to 3 Mn at 2.75 Å

# Crystal structures of Mg14LaSb

A) Amm2, 382.7 Å³ per formula unit, energy above the lowest 0 meV/atom; a = 10.481 Å, b = 6.413 Å, c = 11.387 Å
   La: 2 Sb at 3.21 Å, 10 Mg at 3.26–3.33 Å
   Mg: 8 to 12 Mg at 3.09–3.33 Å, 0 to 2 Sb at 3.16–3.37 Å, 0 to 2 La at 3.26–3.33 Å
   Sb: 10 Mg at 3.16–3.37 Å, 2 La at 3.21 Å

B) P-6m2, 384.4 Å³ per formula unit, energy above the lowest 37 meV/atom; a = 6.516 Å, c = 10.457 Å
   La: 12 Mg at 3.26–3.29 Å
   Mg: 10 to 12 Mg at 3.11–3.41 Å, 0 to 2 La at 3.26–3.29 Å, 0 to 2 Sb at 3.14–3.26 Å
   Sb: 12 Mg at 3.14–3.26 Å